Relaxed crystal structures (calculated, ±0.9 kcal/mol per atom)

MgMnO2
Space group Fd-3m (No. 227), 64 atoms in the conventional cell, origin choice 2
Cell: a = 8.624 Å
Mg ×16 at 0.2500 0.0000 0.7500; neighbours 6 O at 2.12 Å
Mn ×16 at 0.0000 0.7500 0.7500; neighbours 6 O at 2.20 Å
O ×32 at 0.4952 0.7548 0.9952; neighbours 3 Mg at 2.12 Å, 3 Mn at 2.20 Å
Volume 40.1 Å³ per formula unit, formation energy -237 kcal/mol
Same arrangement of atoms: CaMnO2, NaTiO2, LiTiS2, LiVO2

---

MgMnTiS4
Space group Imma (No. 74), 28 atoms in the conventional cell
Cell: a = 7.220 Å, b = 7.295 Å, c = 10.586 Å
Mg ×4 at 0.0000 0.7500 0.6137; neighbours 4 S at 2.39–2.45 Å
Ti ×4 at 0.2500 0.7500 0.2500; neighbours 6 S at 2.41–2.47 Å
Mn ×4 at 0.5000 0.5000 0.5000; neighbours 6 S at 2.51–2.63 Å
S ×8 at 0.7361 0.7500 0.4775; neighbours 1 Mg at 2.39 Å, 1 Ti at 2.41 Å, 2 Mn at 2.51 Å
S ×8 at 0.5000 0.0196 0.7479; neighbours 1 Mg at 2.45 Å, 2 Ti at 2.47 Å, 1 Mn at 2.63 Å
Volume 139.4 Å³ per formula unit, formation energy -218 kcal/mol

---

Na14Ca2Hf6Si9S3O48
Space group P1 (No. 1), 246 atoms in the conventional cell
Cell: a = 9.102 Å, b = 15.745 Å, c = 22.315 Å, α = 90.08 °, β = 90.23 °, γ = 90.06 °
Na: neighbours 5 to 9 O at 2.25–3.05 Å
Ca: neighbours 6 O at 2.17–2.54 Å
Hf: neighbours 6 O at 1.92–2.42 Å
Si: neighbours 4 O at 1.58–1.68 Å
S: neighbours 4 O at 1.45–1.51 Å
O: neighbours 0 to 1 Si at 1.58–1.68 Å, 0 to 1 Hf at 1.92–2.42 Å, 0 to 4 Na at 2.25–3.05 Å, 0 to 1 S at 1.45–1.51 Å, 0 to 1 Ca at 2.17–2.54 Å
Volume 1066.0 Å³ per formula unit, formation energy -5433 kcal/mol

---

Zr2N2O
Space group Cm (No. 8), 60 atoms in the conventional cell
Cell: a = 13.508 Å, b = 3.292 Å, c = 16.421 Å, β = 100.04 °
Zr ×2 at 0.4692 0.5000 0.0990; neighbours 4 N at 2.08–2.12 Å, 2 O at 2.40 Å
Zr ×2 at 0.4700 0.5000 0.5951; neighbours 4 N at 2.06–2.14 Å, 2 O at 2.43 Å
Zr ×2 at 0.3637 0.0000 0.2617; neighbours 4 N at 2.13–2.56 Å, 3 O at 2.17–2.33 Å
Zr ×2 at 0.3058 0.0000 0.4327; neighbours 6 N at 2.12–2.40 Å, 1 O at 2.71 Å
Zr ×2 at 0.3694 0.0000 0.7627; neighbours 4 N at 2.17–2.28 Å, 3 O at 2.19–2.39 Å
Zr ×2 at 0.1899 0.5000 0.0634; neighbours 5 N at 2.11–2.30 Å, 2 O at 2.28–2.60 Å
Zr ×2 at 0.3072 0.0000 0.9359; neighbours 5 N at 2.07–2.36 Å, 2 O at 2.28–2.63 Å
Zr ×2 at 0.1349 0.5000 0.2400; neighbours 5 N at 2.14–2.35 Å, 2 O at 2.20–2.30 Å
Zr ×2 at 0.1969 0.5000 0.5677; neighbours 5 N at 2.11–2.35 Å, 2 O at 2.19–2.66 Å
Zr ×2 at 0.1305 0.5000 0.7379; neighbours 4 N at 2.14–2.32 Å, 3 O at 2.18–2.43 Å
Zr ×2 at 0.0411 0.0000 0.4033; neighbours 4 O at 2.04–2.33 Å, 3 N at 2.05–2.76 Å
Zr ×2 at 0.0305 0.0000 0.9034; neighbours 4 N at 2.07–2.14 Å, 2 O at 2.37 Å
N ×2 at 0.4655 0.0000 0.1761; neighbours 4 Zr at 2.08–2.35 Å
N ×2 at 0.3279 0.5000 0.0193; neighbours 4 Zr at 2.11 Å
N ×2 at 0.4651 0.0000 0.6698; neighbours 4 Zr at 2.06–2.32 Å
N ×2 at 0.3790 0.5000 0.3550; neighbours 5 Zr at 2.20–2.40 Å
N ×2 at 0.3294 0.5000 0.5158; neighbours 4 Zr at 2.11–2.13 Å
N ×2 at 0.3720 0.5000 0.8569; neighbours 5 Zr at 2.14–2.36 Å
N ×2 at 0.1972 0.0000 0.3155; neighbours 5 Zr at 2.14–2.76 Å
N ×2 at 0.1268 0.0000 0.1379; neighbours 5 Zr at 2.11–2.34 Å
N ×2 at 0.1735 0.0000 0.4862; neighbours 4 Zr at 2.05–2.12 Å
N ×2 at 0.1279 0.0000 0.6434; neighbours 5 Zr at 2.14–2.35 Å
N ×2 at 0.1719 0.0000 0.9792; neighbours 4 Zr at 2.07–2.14 Å
N ×2 at 0.0331 0.5000 0.8272; neighbours 4 Zr at 2.07–2.28 Å
O ×2 at 0.2854 0.5000 0.1921; neighbours 4 Zr at 2.17–2.30 Å
O ×2 at 0.2912 0.5000 0.6908; neighbours 4 Zr at 2.19–2.43 Å
O ×2 at 0.2104 0.0000 0.8078; neighbours 4 Zr at 2.18–2.39 Å
O ×2 at 0.0305 0.5000 0.3291; neighbours 4 Zr at 2.04–2.33 Å
O ×2 at 0.0052 0.5000 0.4947; neighbours 6 Zr at 2.33–2.71 Å
O ×2 at 0.4997 0.0000 0.0002; neighbours 6 Zr at 2.37–2.63 Å
Volume 59.9 Å³ per formula unit, formation energy -260 kcal/mol

---

Li2Cu2F5
Space group Pna2_1 (No. 33), 36 atoms in the conventional cell
Cell: a = 10.086 Å, b = 3.026 Å, c = 12.623 Å
Li ×4 at 0.4856 0.6226 0.3301; neighbours 6 F at 1.92–2.27 Å
Li ×4 at 0.7201 0.8621 0.9543; neighbours 5 F at 1.86–2.28 Å
Cu ×4 at 0.5320 0.5571 0.5566; neighbours 3 F at 1.87–2.24 Å
Cu ×4 at 0.7823 0.5326 0.7349; neighbours 5 F at 1.89–2.24 Å
F ×4 at 0.6409 0.8882 0.7856; neighbours 1 Cu at 1.90 Å, 3 Li at 2.03–2.28 Å
F ×4 at 0.6104 0.3688 0.9626; neighbours 3 Li at 1.86–1.93 Å, 1 Cu at 1.88 Å
F ×4 at 0.5860 0.6115 0.2013; neighbours 3 Cu at 1.89–2.24 Å, 1 Li at 1.92 Å
F ×4 at 0.6347 0.0868 0.3718; neighbours 1 Cu at 1.93 Å, 3 Li at 1.98–2.27 Å
F ×4 at 0.7086 0.4595 0.5965; neighbours 2 Cu at 1.87–1.91 Å, 1 Li at 1.96 Å
Volume 96.3 Å³ per formula unit, formation energy -472 kcal/mol

---

Cu3Nb2O8
Space group P-1 (No. 2), 13 atoms in the conventional cell
Cell: a = 5.165 Å, b = 5.458 Å, c = 5.992 Å, α = 72.63 °, β = 83.32 °, γ = 65.79 °
Nb ×2 at 0.7787 0.4584 0.3486; neighbours 6 O at 1.84–2.31 Å
Cu ×1 at 0.0000 0.0000 0.0000; neighbours 4 O at 1.91–1.95 Å
Cu ×2 at 0.5399 0.9283 0.7634; neighbours 5 O at 1.94–2.22 Å
O ×2 at 0.7617 0.7977 0.1004; neighbours 3 Cu at 1.91–2.22 Å, 1 Nb at 1.97 Å
O ×2 at 0.7349 0.2567 0.1692; neighbours 1 Nb at 1.84 Å, 2 Cu at 1.95–2.00 Å
O ×2 at 0.6426 0.2613 0.6367; neighbours 2 Nb at 1.96–2.10 Å, 1 Cu at 2.01 Å
O ×2 at 0.8268 0.6923 0.5939; neighbours 2 Nb at 1.89–2.31 Å, 1 Cu at 1.94 Å
Volume 147.0 Å³ per formula unit, formation energy -571 kcal/mol

---

MgFe6O6F6
Space group Pm (No. 6), 19 atoms in the conventional cell
Cell: a = 5.019 Å, b = 2.987 Å, c = 14.166 Å, β = 96.78 °
Mg ×1 at 0.5987 0.0000 0.0056; neighbours 3 F at 1.96–1.98 Å, 3 O at 1.98–2.10 Å
Fe ×1 at 0.1129 0.0000 0.9825; neighbours 3 O at 1.98–2.08 Å, 3 F at 2.04–2.26 Å
Fe ×1 at 0.9621 0.0000 0.3494; neighbours 2 O at 1.84–1.92 Å, 4 F at 2.00–2.12 Å
Fe ×1 at 0.9607 0.0000 0.6574; neighbours 2 O at 1.87–2.01 Å, 4 F at 2.06–2.12 Å
Fe ×1 at 0.4511 0.5000 0.1989; neighbours 4 O at 1.93–2.03 Å, 1 F at 1.98 Å
Fe ×1 at 0.4602 0.5000 0.5047; neighbours 4 O at 1.95–1.99 Å, 2 F at 2.09–2.20 Å
Fe ×1 at 0.4640 0.5000 0.8073; neighbours 3 O at 1.85–1.96 Å, 3 F at 2.00–2.35 Å
O ×1 at 0.3559 0.5000 0.9360; neighbours 3 Fe at 1.96–2.08 Å, 2 Mg at 2.10 Å
O ×1 at 0.2828 0.0000 0.7567; neighbours 3 Fe at 1.85–2.01 Å
O ×1 at 0.3504 0.0000 0.1042; neighbours 3 Fe at 1.98–2.03 Å, 1 Mg at 1.98 Å
O ×1 at 0.2752 0.0000 0.4312; neighbours 3 Fe at 1.84–1.99 Å
O ×1 at 0.6499 0.0000 0.5699; neighbours 3 Fe at 1.87–1.95 Å
O ×1 at 0.6543 0.0000 0.2550; neighbours 3 Fe at 1.92 Å
F ×1 at 0.1285 0.5000 0.2673; neighbours 3 Fe at 1.98–2.12 Å
F ×1 at 0.1565 0.5000 0.5932; neighbours 3 Fe at 2.06–2.09 Å
F ×1 at 0.7725 0.0000 0.8890; neighbours 1 Mg at 1.96 Å, 3 Fe at 2.04–2.35 Å
F ×1 at 0.7872 0.5000 0.4135; neighbours 3 Fe at 2.00–2.20 Å
F ×1 at 0.7866 0.5000 0.7363; neighbours 3 Fe at 2.00–2.12 Å
F ×1 at 0.8462 0.5000 0.0464; neighbours 2 Mg at 1.98 Å, 2 Fe at 2.26 Å
Volume 210.9 Å³ per formula unit, formation energy -919 kcal/mol

---

BaU11Ge2O38
Space group P-31c (No. 163), 104 atoms in the conventional cell
Cell: a = 10.134 Å, c = 17.263 Å
Ba ×2 at 0.3333 0.6667 0.2500; neighbours 12 O at 2.75–3.44 Å
U ×4 at 0.6667 0.3333 0.1031; neighbours 6 O at 2.04–2.11 Å
U ×12 at 0.3385 0.3597 0.0601; neighbours 7 O at 1.80–2.44 Å
U ×6 at 0.2718 0.1359 0.2500; neighbours 7 O at 1.79–2.43 Å
Ge ×4 at 0.0000 0.0000 0.0993; neighbours 4 O at 1.71–1.74 Å
O ×12 at 0.9839 0.8278 0.1284; neighbours 1 Ge at 1.74 Å, 2 U at 2.24–2.38 Å
O ×12 at 0.3531 0.4978 0.1302; neighbours 1 U at 1.80 Å, 1 Ba at 2.75 Å
O ×12 at 0.4682 0.2877 0.1560; neighbours 3 U at 2.04–2.44 Å
O ×12 at 0.5422 0.1363 0.0345; neighbours 3 U at 2.11–2.31 Å
O ×12 at 0.3224 0.2228 0.9848; neighbours 2 U at 1.85–2.39 Å
O ×2 at 0.0000 0.0000 0.0000; neighbours 2 Ge at 1.71 Å
O ×12 at 0.2837 0.9746 0.2181; neighbours 1 U at 1.79 Å, 1 Ba at 3.44 Å
O ×2 at 0.0000 0.0000 0.2500; neighbours 3 U at 2.39 Å
Volume 767.7 Å³ per formula unit, formation energy -3757 kcal/mol
Same arrangement of atoms: KU11Ge2O38